## Relaxed crystal structure (computed, from a machine-learned potential, ±0.7 kcal/mol per atom)

### Zn2PO5
Space group P-1 (No. 2), 16 atoms in the conventional cell
Cell: a = 5.523 Å, b = 5.700 Å, c = 6.445 Å, α = 77.99 °, β = 78.38 °, γ = 87.82 °
Zn ×2 at 0.3775 0.2581 0.5064; neighbours 5 O at 1.95–2.19 Å
Zn ×2 at 0.0133 0.7332 0.8205; neighbours 5 O at 1.94–2.18 Å
P ×2 at 0.8309 0.2437 0.7248; neighbours 4 O at 1.51–1.55 Å
O ×2 at 0.7692 0.9868 0.8398; neighbours 1 P at 1.51 Å, 1 Zn at 1.94 Å
O ×2 at 0.9410 0.3801 0.8680; neighbours 1 P at 1.54 Å, 2 Zn at 2.01–2.04 Å
O ×2 at 0.5983 0.3797 0.6669; neighbours 1 P at 1.55 Å, 2 Zn at 1.98–2.13 Å
O ×2 at 0.9761 0.7498 0.4877; neighbours 1 P at 1.55 Å, 2 Zn at 1.95–2.18 Å
O ×2 at 0.3454 0.8847 0.6824; neighbours 3 Zn at 2.01–2.19 Å
Volume 97.2 Å³ per formula unit, formation energy -353 kcal/mol